# Relaxed crystal structure (calculated, ±0.7 kcal/mol per atom)

### Re2P3N2Cl15O3
Space group P-1 (No. 2), 100 atoms in the conventional cell
Cell: a = 11.622 Å, b = 12.125 Å, c = 18.772 Å, α = 72.76 °, β = 74.91 °, γ = 85.42 °
Re ×2 at 0.8202 0.9485 0.1234
Re ×2 at 0.1038 0.1134 0.0660
Re ×2 at 0.3725 0.5490 0.3976
Re ×2 at 0.6656 0.4073 0.4091
P ×2 at 0.7603 0.9921 0.3079
P ×2 at 0.3957 0.2268 0.0188
P ×2 at 0.0939 0.6904 0.3901
P ×2 at 0.6934 0.4104 0.2123
P ×2 at 0.7927 0.4883 0.8698
P ×2 at 0.7831 0.8895 0.6259
N ×2 at 0.8437 0.9207 0.0379
N ×2 at 0.9785 0.0350 0.0939
N ×2 at 0.4970 0.5212 0.5999
N ×2 at 0.6524 0.4300 0.4950
Cl ×2 at 0.7328 0.1295 0.0906
Cl ×2 at 0.6378 0.8660 0.1872
Cl ×2 at 0.9168 0.7864 0.1819
Cl ×2 at 0.7231 0.8348 0.3748
Cl ×2 at 0.8568 0.0620 0.3543
Cl ×2 at 0.6069 0.0754 0.3155
Cl ×2 at 0.2324 0.9649 0.1084
Cl ×2 at 0.0900 0.1763 0.1723
Cl ×2 at 0.0252 0.2826 0.0017
Cl ×2 at 0.4544 0.3865 0.9775
Cl ×2 at 0.5104 0.1419 0.9578
Cl ×2 at 0.4161 0.1713 0.1240
Cl ×2 at 0.2496 0.3884 0.4551
Cl ×2 at 0.5529 0.2658 0.6484
Cl ×2 at 0.3548 0.5533 0.2775
Cl ×2 at 0.9868 0.5691 0.3964
Cl ×2 at 0.9948 0.2136 0.5461
Cl ×2 at 0.8735 0.2113 0.7169
Cl ×2 at 0.7409 0.5858 0.3318
Cl ×2 at 0.5766 0.2274 0.4549
Cl ×2 at 0.8538 0.3275 0.3875
Cl ×2 at 0.8364 0.3218 0.1801
Cl ×2 at 0.7323 0.5723 0.1551
Cl ×2 at 0.5687 0.3676 0.1719
Cl ×2 at 0.7798 0.3181 0.8979
Cl ×2 at 0.8541 0.5172 0.9519
Cl ×2 at 0.9293 0.5267 0.7777
Cl ×2 at 0.6851 0.9146 0.5499
Cl ×2 at 0.7199 0.0072 0.6810
Cl ×2 at 0.7242 0.7413 0.7026
O ×2 at 0.8223 0.9977 0.2279
O ×2 at 0.2726 0.2183 0.0136
O ×2 at 0.2021 0.6434 0.4150
O ×2 at 0.6539 0.3873 0.2963
O ×2 at 0.6829 0.5508 0.8602
O ×2 at 0.9109 0.8945 0.5925
Volume 609.8 Å³ per formula unit, formation energy -553 kcal/mol